## Relaxed crystal structure (computed, ±0.03 eV/atom)

### LiCoPO4
Space group Pc (No. 7), 28 atoms in the conventional cell
Cell: a = 7.839 Å, b = 5.287 Å, c = 8.186 Å, β = 105.37 °
Li ×2 at 0.0343 0.8429 0.9337
Li ×2 at 0.4975 0.6614 0.2110
Co ×2 at 0.1344 0.3369 0.8071
Co ×2 at 0.6317 0.8355 0.6011
P ×2 at 0.2590 0.8323 0.6793
P ×2 at 0.7535 0.6620 0.9818
O ×2 at 0.7865 0.7950 0.8260
O ×2 at 0.6810 0.6052 0.4333
O ×2 at 0.4175 0.6882 0.6495
O ×2 at 0.1931 0.3014 0.3180
O ×2 at 0.9367 0.6666 0.1072
O ×2 at 0.6180 0.8045 0.0533
O ×2 at 0.1113 0.1678 0.0118
O ×2 at 0.3067 0.8912 0.2331
Volume 81.8 Å³ per formula unit, formation energy -2.271 eV/atom